## Crystal structures of MoW2Te2S4 (calculated, ±1.4 kcal/mol)

1) P3m1, 259.1 Å³ per formula unit, energy above the lowest 0.6 kcal/mol
   Te: 3 Mo at 2.67 Å, 6 Te at 3.26 Å
   Mo: 6 Te at 2.67 Å, 6 Mo at 3.26 Å
   W: 6 S at 2.43 Å
   S: 3 W at 2.43 Å

2) P3m1, 259.2 Å³ per formula unit, energy above the lowest 10.7 kcal/mol
   Te: 3 W at 2.68 Å, 6 Te at 3.26 Å
   Mo: 6 S at 2.43 Å
   W: 0 to 6 S at 2.43 Å, 0 to 6 Te at 2.68 Å, 0 to 6 W at 3.26 Å
   S: 0 to 3 Mo at 2.43 Å, 0 to 3 W at 2.43 Å

3) P3m1, 268.7 Å³ per formula unit, energy above the lowest 10.2 kcal/mol
   Te: 3 W at 2.68 Å, 6 Te at 3.26 Å
   Mo: 6 S at 2.42 Å
   W: 0 to 6 S at 2.43 Å, 0 to 6 Te at 2.68 Å, 0 to 6 W at 3.26 Å
   S: 0 to 3 Mo at 2.42 Å, 0 to 3 W at 2.43 Å

4) P-6m2, 268.5 Å³ per formula unit, energy above the lowest 0.0 kcal/mol
   Te: 3 Mo at 2.68 Å, 6 Te at 3.26 Å
   Mo: 6 Te at 2.68 Å, 6 Mo at 3.26 Å
   W: 6 S at 2.43 Å
   S: 3 W at 2.43 Å

## Crystal structures of MoW2Te2Se4 (±7 meV/atom)

A) P3m1, 283.5 Å³ per formula unit, relative energy 2 meV/atom; a = 3.350 Å, c = 29.179 Å
   Te: 3 Mo at 2.68 Å
   Mo: 6 Te at 2.68 Å, 6 Mo at 3.35 Å
   W: 6 Se at 2.54 Å
   Se: 3 W at 2.54 Å

B) P3m1, 283.0 Å³ per formula unit, relative energy 28 meV/atom; a = 3.352 Å, c = 29.082 Å
   Te: 3 W at 2.69 Å
   Mo: 6 Se at 2.54 Å
   W: 0 to 6 Se at 2.54 Å, 0 to 6 Te at 2.69 Å, 0 to 6 W at 3.35 Å
   Se: 0 to 3 Mo at 2.54 Å, 0 to 3 W at 2.54 Å

C) P-6m2, 289.8 Å³ per formula unit, relative energy 0 meV/atom; a = 3.348 Å, c = 29.844 Å
   Te: 3 Mo at 2.69 Å
   Mo: 6 Te at 2.69 Å, 6 Mo at 3.35 Å
   W: 6 Se at 2.54 Å
   Se: 3 W at 2.54 Å

D) P3m1, 283.7 Å³ per formula unit, relative energy 29 meV/atom; a = 3.352 Å, c = 29.147 Å
   Te: 3 W at 2.69 Å
   Mo: 6 Se at 2.54 Å
   W: 0 to 6 Te at 2.69 Å, 0 to 6 W at 3.35 Å, 0 to 6 Se at 2.54 Å
   Se: 0 to 3 W at 2.54 Å, 0 to 3 Mo at 2.54 Å

## Crystal structures of MoW2Te4S2 (±1.4 kcal/mol)

a) P-6m2, 287.0 Å³ per formula unit, relative energy 9.4 kcal/mol; a = 3.389 Å, c = 28.861 Å
   Te: 3 W at 2.69 Å
   Mo: 6 S at 2.46 Å
   W: 6 Te at 2.69 Å, 6 W at 3.39 Å
   S: 3 Mo at 2.46 Å

b) P3m1, 296.7 Å³ per formula unit, relative energy 0.0 kcal/mol; a = 3.377 Å, c = 30.037 Å
   Te: 0 to 3 W at 2.70 Å, 0 to 3 Mo at 2.69 Å
   Mo: 6 Te at 2.69 Å, 6 Mo at 3.38 Å
   W: 0 to 6 S at 2.46 Å, 0 to 6 Te at 2.70 Å, 0 to 6 W at 3.38 Å
   S: 3 W at 2.46 Å

c) P3m1, 284.9 Å³ per formula unit, relative energy 0.6 kcal/mol; a = 3.381 Å, c = 28.772 Å
   Te: 0 to 3 Mo at 2.69 Å, 0 to 3 W at 2.69 Å
   Mo: 6 Te at 2.69 Å, 6 Mo at 3.38 Å
   W: 0 to 6 Te at 2.69 Å, 0 to 6 W at 3.38 Å, 0 to 6 S at 2.46 Å
   S: 3 W at 2.46 Å

d) P3m1, 297.0 Å³ per formula unit, relative energy 9.4 kcal/mol; a = 3.385 Å, c = 29.936 Å
   Te: 3 W at 2.69 Å
   Mo: 6 S at 2.46 Å
   W: 6 Te at 2.69 Å, 6 W at 3.38 Å
   S: 3 Mo at 2.46 Å

## Crystal structures of MoW3S8 (±8 kJ/mol)

A) P3m1, 284.3 Å³ per formula unit, energy above the lowest 0.0 kJ/mol; a = 3.150 Å, c = 33.093 Å
   Mo: 6 S at 2.40 Å
   W: 6 S at 2.40 Å
   S: 0 to 3 Mo at 2.40 Å, 0 to 3 W at 2.40 Å
B) P3m1, 284.8 Å³ per formula unit, energy above the lowest 0.6 kJ/mol; a = 3.149 Å, c = 33.166 Å
   Mo: 6 S at 2.40 Å
   W: 6 S at 2.40 Å
   S: 0 to 3 W at 2.40 Å, 0 to 3 Mo at 2.40 Å